## Crystal structure (computed, from a machine-learned potential, ±0.7 kcal/mol per atom)

NaEuSnSbO6
Space group F-43m (No. 216), 40 atoms in the conventional cell
Cell: a = 7.929 Å
Na ×4 at 0.2500 0.2500 0.2500; neighbours 12 O at 2.80 Å
Eu ×4 at 0.7500 0.7500 0.7500; neighbours 12 O at 2.80 Å
Sn ×4 at 0.0000 0.0000 0.0000; neighbours 6 O at 2.02 Å
Sb ×4 at 0.0000 0.5000 0.0000; neighbours 6 O at 1.95 Å
O ×24 at 0.7458 0.0000 0.0000; neighbours 1 Sb at 1.95 Å, 1 Sn at 2.02 Å, 2 Eu at 2.80 Å, 2 Na at 2.80 Å
Volume 124.6 Å³ per formula unit, formation energy −500 kcal/mol
Same arrangement of atoms: KCaCeFeO6, KLaZrSnO6, KCaTbNbO6, KSmHfSnO6